Relaxed crystal structure (computed, machine-learned potential, ±1.2 kcal/mol per atom)

LiFePt2
Space group I4/mmm (No. 139), 8 atoms in the conventional cell
Cell: a = 3.965 Å, c = 6.746 Å
Li ×2; neighbours 8 Pt at 2.60 Å, 6 Fe at 2.80–3.37 Å
Fe ×2; neighbours 8 Pt at 2.60 Å, 6 Li at 2.80–3.37 Å
Pt ×4; neighbours 4 Li at 2.60 Å, 4 Fe at 2.60 Å, 6 Pt at 2.80–3.37 Å
Volume 53.0 Å³ per formula unit, formation energy -35 kcal/mol